## Crystal structures (calculated, ±0.05 eV per atom)

### K2AgBiCl6
Space group Fm-3m (No. 225), 40 atoms in the conventional cell
Cell: a = 10.604 Å
K ×8 at 0.2500 0.7500 0.2500; neighbours 12 Cl at 3.75 Å
Ag ×4 at 0.5000 0.0000 0.0000; neighbours 6 Cl at 2.64 Å
Bi ×4 at 0.0000 0.5000 0.5000; neighbours 6 Cl at 2.67 Å
Cl ×24 at 0.2513 0.5000 0.5000; neighbours 1 Ag at 2.64 Å, 1 Bi at 2.67 Å, 4 K at 3.75 Å
Volume 298.1 Å³ per formula unit, formation energy -14.06 eV per formula unit

---

### Li6V3P8O29
Space group P1 (No. 1), 92 atoms in the conventional cell
Cell: a = 9.616 Å, b = 9.622 Å, c = 13.747 Å, α = 89.32 °, β = 89.53 °, γ = 60.10 °
Li: neighbours 4 O at 1.80–2.37 Å
V: neighbours 6 O at 1.76–2.02 Å
P: neighbours 4 O at 1.46–1.60 Å
O: neighbours 1 to 2 P at 1.46–1.60 Å, 0 to 2 Li at 1.80–2.37 Å, 0 to 1 V at 1.76–2.02 Å
Volume 551.3 Å³ per formula unit, formation energy -116.42 eV per formula unit

---

### Rb3LiPb4
Space group Cmcm (No. 63), 32 atoms in the conventional cell
Cell: a = 7.049 Å, b = 16.101 Å, c = 10.436 Å
Rb ×4 at 0.5000 0.2797 0.7500; neighbours 10 Pb at 3.80–4.43 Å, 6 Rb at 4.06–4.48 Å
Rb ×8 at 0.0000 0.3865 0.5421; neighbours 7 Pb at 3.57–3.94 Å, 5 Rb at 3.76–4.48 Å, 2 Li at 3.99 Å
Li ×4 at 0.5000 0.5000 0.5000; neighbours 6 Pb at 2.92–3.09 Å, 4 Rb at 3.99 Å
Pb ×8 at 0.2240 0.0326 0.7500; neighbours 3 Pb at 3.09–3.16 Å, 2 Li at 3.09 Å, 6 Rb at 3.75–4.43 Å
Pb ×8 at 0.0000 0.1682 0.6051; neighbours 1 Li at 2.92 Å, 3 Pb at 3.03–3.09 Å, 6 Rb at 3.57–4.23 Å
Volume 296.1 Å³ per formula unit, formation energy -2.51 eV per formula unit

---

### Ca2CrN3
Space group Cmce (No. 64), 48 atoms in the conventional cell
Cell: a = 5.437 Å, b = 10.407 Å, c = 11.608 Å
Ca ×8 at 0.5000 0.4520 0.6451; neighbours 9 N at 2.38–3.21 Å
Ca ×8 at 0.5000 0.1415 0.5789; neighbours 7 N at 2.41–2.77 Å
Cr ×8 at 0.5000 0.2533 0.8403; neighbours 4 N at 1.74–1.79 Å
N ×8 at 0.5000 0.1554 0.9643; neighbours 1 Cr at 1.76 Å, 5 Ca at 2.38–2.77 Å
N ×8 at 0.5000 0.4181 0.8655; neighbours 1 Cr at 1.74 Å, 5 Ca at 2.41–2.74 Å
N ×8 at 0.2500 0.2053 0.7500; neighbours 2 Cr at 1.79 Å, 6 Ca at 2.50–3.21 Å
Volume 82.1 Å³ per formula unit, formation energy -5.46 eV per formula unit

### Li10SiP2O12
Space group P4_2mc (No. 105), 50 atoms in the conventional cell
Cell: a = 6.900 Å, c = 10.159 Å
Li ×8 at 0.2393 0.2544 0.3097; neighbours 4 O at 1.89–2.08 Å
Li ×2 at 0.0000 0.0000 0.9191; neighbours 6 O at 2.04–2.16 Å
Li ×2 at 0.5000 0.5000 0.5586; neighbours 6 O at 2.03–2.15 Å
Li ×8 at 0.2423 0.6925 0.0609; neighbours 4 O at 1.89–2.11 Å
Si ×2 at 0.5000 0.5000 0.8085; neighbours 4 O at 1.64 Å
P ×2 at 0.0000 0.0000 0.6669; neighbours 4 O at 1.53 Å
P ×2 at 0.0000 0.5000 0.4872; neighbours 4 O at 1.54 Å
O ×4 at 0.0000 0.6872 0.4030; neighbours 1 P at 1.55 Å, 3 Li at 1.95–2.16 Å
O ×4 at 0.5000 0.1883 0.0680; neighbours 1 P at 1.54 Å, 3 Li at 1.96–2.15 Å
O ×4 at 0.0000 0.8191 0.0777; neighbours 1 P at 1.54 Å, 3 Li at 1.89–2.04 Å
O ×4 at 0.5000 0.3100 0.4059; neighbours 1 Si at 1.64 Å, 5 Li at 2.03–2.11 Å
O ×4 at 0.0000 0.1790 0.7557; neighbours 1 P at 1.53 Å, 3 Li at 1.89–2.07 Å
O ×4 at 0.5000 0.6898 0.7119; neighbours 1 Si at 1.64 Å, 5 Li at 2.02–2.08 Å
Volume 241.8 Å³ per formula unit, formation energy -64.58 eV per formula unit

### AgHoS2
Space group P4_32_12 (No. 96), 32 atoms in the conventional cell
Cell: a = 7.575 Å, c = 12.305 Å
Ho ×8 at 0.2500 0.0009 0.6278; neighbours 6 S at 2.71–2.73 Å
Ag ×8 at 0.5164 0.2352 0.4310; neighbours 5 S at 2.50–3.24 Å
S ×8 at 0.9806 0.7306 0.0933; neighbours 3 Ag at 2.50–3.24 Å, 3 Ho at 2.71–2.73 Å
S ×8 at 0.5189 0.2687 0.0993; neighbours 2 Ag at 2.50–2.89 Å, 3 Ho at 2.71–2.73 Å
Volume 88.3 Å³ per formula unit, formation energy -6.23 eV per formula unit
Same arrangement of atoms: AgErS2

### KSrMnSnO6
Space group F-43m (No. 216), 40 atoms in the conventional cell
Cell: a = 7.820 Å
K ×4 at 0.2500 0.7500 0.7500; neighbours 12 O at 2.77 Å
Sr ×4 at 0.2500 0.7500 0.2500; neighbours 12 O at 2.77 Å
Mn ×4 at 0.0000 0.5000 0.5000; neighbours 6 O at 1.88 Å
Sn ×4 at 0.0000 0.0000 0.5000; neighbours 6 O at 2.03 Å
O ×24 at 0.2405 0.5000 0.5000; neighbours 1 Mn at 1.88 Å, 1 Sn at 2.03 Å, 2 K at 2.77 Å, 2 Sr at 2.77 Å
Volume 119.5 Å³ per formula unit, formation energy -19.87 eV per formula unit
Same arrangement of atoms: BaCaSmFeO6, BaSrCaMoO6, NaEuHfNbO6, BaCaLaBiO6

### KAuF3
Space group Pm-3m (No. 221), 5 atoms in the conventional cell
Cell: a = 4.387 Å
K ×1 at 0.5000 0.5000 0.5000; neighbours 12 F at 3.10 Å
Au ×1 at 0.0000 0.0000 0.0000; neighbours 6 F at 2.19 Å
F ×3 at 0.5000 0.0000 0.0000; neighbours 2 Au at 2.19 Å, 4 K at 3.10 Å
Volume 84.5 Å³ per formula unit, formation energy -7.87 eV per formula unit
Same arrangement of atoms: CaHfO3, EuAlO3, TlFeF3, PbZrO3

### Pr6Fe13Ge
Space group I4/mcm (No. 140), 80 atoms in the conventional cell
Cell: a = 8.023 Å, c = 22.733 Å
Pr ×16 at 0.1661 0.6661 0.3095; neighbours 4 Fe at 2.95–3.27 Å, 2 Ge at 3.28 Å, 10 Pr at 3.31–4.23 Å
Pr ×8 at 0.0000 0.0000 0.3899; neighbours 12 Fe at 3.06–3.24 Å, 1 Ge at 3.18 Å, 5 Pr at 3.51–5.01 Å
Fe ×16 at 0.6142 0.8858 0.0972; neighbours 7 Fe at 2.49–2.66 Å, 5 Pr at 3.12–3.27 Å
Fe ×16 at 0.9334 0.7918 0.5000; neighbours 11 Fe at 2.40–3.51 Å, 2 Pr at 3.06 Å
Fe ×16 at 0.1782 0.3218 0.0611; neighbours 9 Fe at 2.45–2.78 Å, 3 Pr at 2.95–3.15 Å
Fe ×4 at 0.0000 0.5000 0.5000; neighbours 12 Fe at 2.40–2.56 Å
Ge ×4 at 0.0000 0.0000 0.2500; neighbours 10 Pr at 3.18–3.28 Å
Volume 365.8 Å³ per formula unit, formation energy -1.94 eV per formula unit
Same arrangement of atoms: Pr6Fe13Sb, Pr6Fe13Zn, Sm6Fe13Tl, Pr6Fe13Pb